Crystal structure (computed, machine-learned potential, ±0.05 eV/atom)

### LiMg
Space group Cmmm (No. 65), 4 atoms in the conventional cell
Cell: a = 3.457 Å, b = 4.965 Å, c = 4.899 Å
Li ×2; neighbours 4 Mg at 3.00 Å, 4 Li at 3.02 Å
Mg ×2; neighbours 4 Li at 3.00 Å, 6 Mg at 3.02–3.46 Å
Volume 42.0 Å³ per formula unit, formation energy -0.027 eV/atom